# Polymorphs of Ba2MgNd2Fe4O10 (computed, machine-learned potential, ±7 meV/atom)

a) P1, 287.4 Å³ per formula unit, energy above the lowest 0 meV/atom
   Ba: 8 O at 2.63–3.40 Å
   Nd: 5 to 6 O at 2.25–2.42 Å
   Mg: 4 O at 1.92–2.03 Å
   Fe: 4 O at 1.88–2.18 Å
   O: 1 to 2 Fe at 1.88–2.18 Å, 0 to 2 Nd at 2.25–2.42 Å, 0 to 4 Ba at 2.63–3.40 Å, 0 to 2 Mg at 1.92–2.03 Å

b) Amm2, 274.9 Å³ per formula unit, energy above the lowest 23 meV/atom
   Ba: 7 to 12 O at 2.57–3.52 Å
   Nd: 6 to 8 O at 2.25–2.53 Å
   Mg: 4 O at 1.98–2.16 Å
   Fe: 4 to 5 O at 1.93–2.15 Å
   O: 0 to 1 Mg at 1.98–2.16 Å, 1 to 2 Fe at 1.93–2.15 Å, 0 to 2 Nd at 2.25–2.53 Å, 1 to 4 Ba at 2.57–3.52 Å

c) Pm, 284.8 Å³ per formula unit, energy above the lowest 40 meV/atom
   Ba: 7 to 10 O at 2.70–3.58 Å
   Nd: 6 to 7 O at 2.22–2.76 Å
   Mg: 4 O at 1.90–1.97 Å
   Fe: 4 to 5 O at 1.86–2.31 Å
   O: 0 to 2 Mg at 1.90–1.97 Å, 1 to 2 Fe at 1.86–2.31 Å, 0 to 2 Nd at 2.22–2.76 Å, 0 to 4 Ba at 2.70–3.58 Å

# Polymorphs of Ba2MgNdRuO6

a) P1, 163.0 Å³ per formula unit, relative energy 0 meV/atom; a = 5.811 Å, b = 5.822 Å, c = 6.454 Å, α = 63.8 °, β = 63.4 °, γ = 60.5 °
   Ba: 9 O at 2.63–3.25 Å
   Nd: 6 O at 2.28–2.32 Å
   Mg: 6 O at 2.15–2.24 Å
   Ru: 6 O at 2.01–2.18 Å
   O: 1 Mg at 2.15–2.24 Å, 1 Ru at 2.01–2.18 Å, 1 Nd at 2.28–2.32 Å, 3 Ba at 2.63–3.25 Å

b) Immm, 166.2 Å³ per formula unit, relative energy 257 meV/atom; a = 5.935 Å, b = 6.075 Å, c = 9.219 Å
   Ba: 12 O at 2.85–3.49 Å
   Nd: 6 O at 2.22–2.46 Å
   Mg: 4 O at 2.00 Å
   Ru: 6 O at 2.03–2.15 Å
   O: 1 Ru at 2.03–2.15 Å, 1 Nd at 2.22–2.46 Å, 4 Ba at 2.85–3.49 Å, 0 to 1 Mg at 2.00 Å

c) P1, 170.4 Å³ per formula unit, relative energy 163 meV/atom; a = 5.889 Å, b = 5.964 Å, c = 6.056 Å, α = 89.9 °, β = 69.0 °, γ = 61.3 °
   Ba: 9 to 10 O at 2.53–3.39 Å
   Nd: 6 O at 2.25–2.60 Å
   Mg: 4 O at 1.91–1.99 Å
   Ru: 5 O at 1.91–2.25 Å
   O: 0 to 1 Mg at 1.91–1.99 Å, 0 to 1 Ru at 1.91–2.25 Å, 1 Nd at 2.25–2.60 Å, 2 to 4 Ba at 2.53–3.39 Å

# Polymorphs of Ba2MgNi3YO8 (±10 kJ/mol)

a) Amm2, 195.1 Å³ per formula unit, energy above the lowest 10.8 kJ/mol; a = 3.629 Å, b = 4.005 Å, c = 26.856 Å
   Ba: 9 to 12 O at 2.64–3.62 Å
   Y: 6 O at 2.15–2.35 Å
   Mg: 4 O at 1.88–2.17 Å
   Ni: 4 to 5 O at 1.86–2.12 Å
   O: 0 to 2 Mg at 1.88–2.17 Å, 0 to 2 Y at 2.15–2.35 Å, 0 to 2 Ni at 1.86–2.12 Å, 0 to 4 Ba at 2.64–3.62 Å

b) Pmm2, 202.0 Å³ per formula unit, energy above the lowest 142.7 kJ/mol; a = 3.708 Å, b = 3.908 Å, c = 13.934 Å
   Ba: 8 to 12 O at 2.54–3.25 Å
   Y: 8 O at 2.27–2.57 Å
   Mg: 3 O at 1.93–2.05 Å
   Ni: 4 to 5 O at 1.86–1.98 Å
   O: 0 to 2 Ni at 1.86–1.98 Å, 0 to 2 Mg at 1.93–2.05 Å, 0 to 2 Y at 2.27–2.57 Å, 0 to 4 Ba at 2.54–3.25 Å

c) Pm, 217.6 Å³ per formula unit, energy above the lowest 0.0 kJ/mol; a = 3.847 Å, b = 3.841 Å, c = 14.728 Å, β = 90.2 °
   Ba: 8 to 12 O at 2.72–3.35 Å
   Y: 8 O at 2.38 Å
   Mg: 4 O at 1.97 Å
   Ni: 5 O at 1.96–2.01 Å
   O: 1 to 2 Ni at 1.96–2.01 Å, 0 to 2 Y at 2.38 Å, 2 to 4 Ba at 2.72–3.35 Å, 0 to 2 Mg at 1.97 Å

d) Cm, 199.8 Å³ per formula unit, energy above the lowest 42.6 kJ/mol; a = 27.181 Å, b = 4.054 Å, c = 3.636 Å, β = 94.2 °
   Ba: 9 to 10 O at 2.66–3.21 Å
   Y: 6 O at 2.11–2.41 Å
   Mg: 4 O at 1.94–2.10 Å
   Ni: 4 to 5 O at 1.80–2.18 Å
   O: 0 to 2 Mg at 1.94–2.10 Å, 1 to 2 Ni at 1.80–2.18 Å, 0 to 4 Ba at 2.66–3.21 Å, 0 to 2 Y at 2.11–2.41 Å

# Polymorphs of Ba2MgNiMoO6 (±7 meV/atom)

1) R3m, 154.9 Å³ per formula unit, relative energy 0 meV/atom; a = 5.868 Å, c = 15.578 Å
   Ba: 12 O at 2.74–3.46 Å
   Mg: 3 O at 1.89 Å
   Ni: 3 O at 1.85 Å
   Mo: 6 O at 1.96–1.98 Å
   O: 0 to 1 Ni at 1.85 Å, 1 Mo at 1.96–1.98 Å, 4 Ba at 2.74–3.46 Å, 0 to 1 Mg at 1.89 Å

2) P1, 194.8 Å³ per formula unit, relative energy 163 meV/atom; a = 5.936 Å, b = 5.987 Å, c = 6.646 Å, α = 71.9 °, β = 89.4 °, γ = 61.6 °
   Ba: 9 O at 2.68–3.50 Å
   Mg: 3 O at 1.93 Å
   Ni: 3 O at 1.84–1.86 Å
   Mo: 3 O at 1.76 Å
   O: 0 to 1 Ni at 1.84–1.86 Å, 0 to 1 Mg at 1.93 Å, 3 Ba at 2.68–3.50 Å, 0 to 1 Mo at 1.76 Å

3) Immm, 167.7 Å³ per formula unit, relative energy 69 meV/atom; a = 5.626 Å, b = 5.654 Å, c = 10.542 Å
   Ba: 8 O at 2.76–3.18 Å
   Mg: 4 O at 1.97 Å
   Ni: 4 O at 1.98 Å
   Mo: 6 O at 1.91–2.01 Å
   O: 0 to 1 Mg at 1.97 Å, 0 to 1 Ni at 1.98 Å, 1 Mo at 1.91–2.01 Å, 2 to 4 Ba at 2.76–3.18 Å

# Polymorphs of Ba2MgNiWO6

a) P1, 195.8 Å³ per formula unit, relative energy 178 meV/atom; a = 5.950 Å, b = 6.017 Å, c = 6.637 Å, α = 72.1 °, β = 89.7 °, γ = 61.5 °
   Ba: 9 O at 2.68–3.49 Å
   Mg: 3 O at 1.93 Å
   Ni: 3 O at 1.84–1.87 Å
   W: 3 O at 1.77 Å
   O: 0 to 1 W at 1.77 Å, 3 Ba at 2.68–3.49 Å, 0 to 1 Ni at 1.84–1.87 Å, 0 to 1 Mg at 1.93 Å
b) R3m, 155.2 Å³ per formula unit, relative energy 0 meV/atom; a = 5.880 Å, c = 15.541 Å
   Ba: 12 O at 2.78–3.41 Å
   Mg: 3 O at 1.90 Å
   Ni: 3 O at 1.86 Å
   W: 6 O at 1.92–1.98 Å
   O: 0 to 1 Ni at 1.86 Å, 1 W at 1.92–1.98 Å, 4 Ba at 2.78–3.41 Å, 0 to 1 Mg at 1.90 Å

# Polymorphs of Ba2MgPrNbO6 (±1.7 kcal/mol)

a) R3m, 182.1 Å³ per formula unit, relative energy 4.9 kcal/mol; a = 5.854 Å, c = 18.410 Å
   Ba: 9 O at 2.55–2.99 Å
   Pr: 6 O at 2.47–2.63 Å
   Mg: 3 O at 1.98 Å
   Nb: 6 O at 1.91–2.19 Å
   O: 0 to 1 Mg at 1.98 Å, 1 Nb at 1.91–2.19 Å, 3 Ba at 2.55–2.99 Å, 1 Pr at 2.47–2.63 Å
b) P1, 175.4 Å³ per formula unit, relative energy 0.0 kcal/mol; a = 5.603 Å, b = 5.662 Å, c = 6.368 Å, α = 113.8 °, β = 106.8 °, γ = 90.1 °
   Ba: 7 to 8 O at 2.63–3.47 Å
   Pr: 6 O at 2.28–2.51 Å
   Mg: 5 O at 2.01–2.11 Å
   Nb: 5 O at 1.87–2.15 Å
   O: 0 to 1 Nb at 1.87–2.15 Å, 0 to 1 Mg at 2.01–2.11 Å, 1 Pr at 2.28–2.51 Å, 2 to 4 Ba at 2.63–3.47 Å
c) P1, 174.2 Å³ per formula unit, relative energy 14.5 kcal/mol; a = 5.931 Å, b = 5.943 Å, c = 6.229 Å, α = 87.2 °, β = 66.9 °, γ = 61.2 °
   Ba: 9 to 10 O at 2.51–3.59 Å
   Pr: 6 O at 2.16–3.15 Å
   Mg: 4 O at 1.94–1.97 Å
   Nb: 6 O at 2.03–2.30 Å
   O: 0 to 1 Mg at 1.94–1.97 Å, 1 Nb at 2.03–2.30 Å, 2 to 4 Ba at 2.51–3.59 Å, 1 Pr at 2.16–3.15 Å